## Polymorphs of Mo5TeO16 (computed, ±7 meV/atom)

A) P2_1/c, 293.1 Å³ per formula unit, energy above the lowest 0 meV/atom; a = 10.021 Å, b = 14.408 Å, c = 8.122 Å, β = 90.8 °
   Te: 3 O at 1.81–1.99 Å
   Mo: 6 O at 1.69–2.43 Å
   O: 1 to 2 Mo at 1.69–2.43 Å, 0 to 1 Te at 1.81–1.99 Å
B) P2, 293.5 Å³ per formula unit, energy above the lowest 8 meV/atom; a = 7.188 Å, b = 4.081 Å, c = 20.010 Å, β = 90.3 °
   Te: 4 O at 1.83–2.26 Å
   Mo: 6 O at 1.70–2.39 Å
   O: 0 to 2 Mo at 1.70–2.39 Å, 0 to 2 Te at 1.83–2.26 Å

## Polymorphs of Na4Mo6H40N2TeO40 (±60 kJ/mol)

a) P-1, 916.0 Å³ per formula unit, energy above the lowest 0.0 kJ/mol; a = 10.608 Å, b = 10.654 Å, c = 10.829 Å, α = 118.2 °, β = 96.3 °, γ = 113.8 °
   Na: 6 O at 2.27–2.90 Å
   Te: 6 O at 1.92 Å
   Mo: 6 O at 1.71–2.29 Å
   H: 0 to 1 N at 1.02 Å, 0 to 1 O at 0.96 Å
   N: 4 H at 1.02 Å
   O: 0 to 2 Mo at 1.71–2.29 Å, 0 to 1 Te at 1.92 Å, 0 to 2 Na at 2.27–2.90 Å, 0 to 2 H at 0.96 Å

b) P1, 979.8 Å³ per formula unit, energy above the lowest 2440.1 kJ/mol; a = 9.779 Å, b = 9.937 Å, c = 11.069 Å, α = 77.3 °, β = 70.5 °, γ = 78.5 °
   Na: 5 to 6 O at 2.25–3.03 Å
   Te: 4 O at 1.84–2.24 Å
   Mo: 4 to 6 O at 1.70–2.44 Å, 0 to 1 N at 1.77 Å, 0 to 1 H at 1.70 Å
   H: 0 to 1 O at 0.96–1.01 Å, 0 to 1 Mo at 1.70 Å, 0 to 1 N at 1.03 Å
   N: 1 H at 1.03 Å, 1 Mo at 1.77 Å
   O: 0 to 2 Mo at 1.70–2.44 Å, 0 to 2 H at 0.96–1.01 Å, 0 to 2 Na at 2.25–3.03 Å, 0 to 1 Te at 1.84–2.24 Å, 0 to 1 O at 1.34–1.45 Å